Crystal structures (computed, from a machine-learned potential, ±0.03 eV/atom)

MgW2O5
Space group Cmcm (No. 63), 32 atoms in the conventional cell
Cell: a = 3.667 Å, b = 11.235 Å, c = 10.549 Å
Mg ×4 at 0.0000 0.4055 0.2500; neighbours 6 O at 1.97–2.47 Å
W ×8 at 0.5000 0.1897 0.1325; neighbours 5 O at 1.74–2.48 Å, 1 W at 2.48 Å
O ×4 at 0.0000 0.1590 0.7500; neighbours 2 Mg at 1.97 Å, 2 W at 2.10 Å
O ×8 at 0.5000 0.2563 0.5915; neighbours 3 W at 1.98–2.48 Å, 1 Mg at 2.47 Å
O ×8 at 0.5000 0.0352 0.1194; neighbours 1 W at 1.74 Å, 1 Mg at 2.01 Å
Volume 108.6 Å³ per formula unit, formation energy -2.070 eV/atom

---

NaMo2P4O14
Space group P1 (No. 1), 21 atoms in the conventional cell
Cell: a = 4.883 Å, b = 6.941 Å, c = 8.309 Å, α = 91.64 °, β = 92.07 °, γ = 106.86 °
Na ×1 at 0.6729 0.9936 0.0323; neighbours 5 O at 2.35–2.59 Å
Mo ×1 at 0.4943 0.0008 0.5009; neighbours 6 O at 1.98–2.03 Å
Mo ×1 at 0.9997 0.5037 0.9984; neighbours 6 O at 2.05–2.11 Å
P ×1 at 0.4724 0.3639 0.2400; neighbours 4 O at 1.50–1.60 Å
P ×1 at 0.5235 0.6346 0.7580; neighbours 4 O at 1.50–1.60 Å
P ×1 at 0.8784 0.7552 0.3076; neighbours 4 O at 1.51–1.58 Å
P ×1 at 0.1094 0.2420 0.6942; neighbours 4 O at 1.52–1.59 Å
O ×1 at 0.6943 0.8993 0.3216; neighbours 1 P at 1.53 Å, 1 Mo at 2.03 Å, 1 Na at 2.52 Å
O ×1 at 0.2941 0.1004 0.6765; neighbours 1 P at 1.52 Å, 1 Mo at 2.00 Å
O ×1 at 0.8628 0.2001 0.5694; neighbours 1 P at 1.52 Å, 1 Mo at 1.98 Å
O ×1 at 0.1271 0.7988 0.4300; neighbours 1 P at 1.51 Å, 1 Mo at 1.99 Å
O ×1 at 0.2285 0.4440 0.1926; neighbours 1 P at 1.50 Å, 1 Mo at 2.05 Å
O ×1 at 0.7715 0.5569 0.8015; neighbours 1 P at 1.50 Å, 1 Mo at 2.05 Å
O ×1 at 0.0209 0.2447 0.8673; neighbours 1 P at 1.52 Å, 1 Mo at 2.11 Å, 1 Na at 2.53 Å
O ×1 at 0.9569 0.7538 0.1325; neighbours 1 P at 1.52 Å, 1 Mo at 2.10 Å, 1 Na at 2.59 Å
O ×1 at 0.2939 0.4619 0.6529; neighbours 2 P at 1.59 Å
O ×1 at 0.6941 0.5367 0.3507; neighbours 2 P at 1.58–1.60 Å
O ×1 at 0.6339 0.3162 0.0979; neighbours 1 P at 1.52 Å, 1 Mo at 2.09 Å, 1 Na at 2.35 Å
O ×1 at 0.3761 0.6857 0.9052; neighbours 1 P at 1.53 Å, 1 Mo at 2.09 Å, 1 Na at 2.40 Å
O ×1 at 0.6135 0.8112 0.6512; neighbours 1 P at 1.50 Å, 1 Mo at 2.03 Å
O ×1 at 0.3767 0.1867 0.3456; neighbours 1 P at 1.50 Å, 1 Mo at 2.03 Å
Volume 269.1 Å³ per formula unit, formation energy -2.334 eV/atom

---

CuCrTiS4
Space group Pmc2_1 (No. 26), 28 atoms in the conventional cell
Cell: a = 7.140 Å, b = 5.837 Å, c = 12.024 Å
Ti ×2 at 0.0000 0.7279 0.6916; neighbours 6 S at 2.29–2.62 Å
Ti ×2 at 0.5000 0.8670 0.3740; neighbours 4 S at 2.24–2.31 Å
Cr ×4 at 0.2396 0.7539 0.9635; neighbours 6 S at 2.37–2.45 Å
Cu ×2 at 0.5000 0.5425 0.7073; neighbours 3 S at 2.21–2.22 Å
Cu ×2 at 0.0000 0.7541 0.2130; neighbours 6 S at 2.43–2.59 Å
S ×2 at 0.0000 0.5416 0.8737; neighbours 2 Cr at 2.37 Å, 1 Ti at 2.45 Å, 1 Cu at 2.59 Å
S ×4 at 0.7690 0.4984 0.1192; neighbours 2 Cu at 2.21–2.49 Å, 1 Ti at 2.29 Å, 1 Cr at 2.39 Å
S ×2 at 0.5000 0.5275 0.8919; neighbours 1 Cu at 2.22 Å, 1 Ti at 2.31 Å, 2 Cr at 2.44 Å
S ×2 at 0.0000 0.0177 0.5439; neighbours 2 Cr at 2.37 Å, 1 Cu at 2.43 Å, 1 Ti at 2.45 Å
S ×2 at 0.5000 0.0270 0.5437; neighbours 1 Ti at 2.24 Å, 2 Cr at 2.45 Å
S ×4 at 0.7609 0.9911 0.7962; neighbours 2 Ti at 2.24–2.62 Å, 1 Cr at 2.44 Å, 1 Cu at 2.48 Å
Volume 125.3 Å³ per formula unit, formation energy -0.908 eV/atom

---

Crystal structures (±0.05 eV per atom)

PtC2S2O8F2
Space group P2_1/c (No. 14), 60 atoms in the conventional cell
Cell: a = 7.332 Å, b = 14.702 Å, c = 10.856 Å, β = 130.63 °
Pt ×4; neighbours 2 C at 1.89 Å, 2 O at 2.01 Å
C ×4; neighbours 1 O at 1.12 Å, 1 Pt at 1.89 Å
C ×4; neighbours 1 O at 1.12 Å, 1 Pt at 1.90 Å
S ×4; neighbours 3 O at 1.42–1.49 Å, 1 F at 1.56 Å
S ×4; neighbours 3 O at 1.42–1.50 Å, 1 F at 1.56 Å
O ×4; neighbours 1 C at 1.12 Å
O ×4; neighbours 1 C at 1.12 Å
O ×4; neighbours 1 S at 1.49 Å, 1 Pt at 2.01 Å
O ×4; neighbours 1 S at 1.42 Å
O ×4; neighbours 1 S at 1.42 Å
O ×4; neighbours 1 S at 1.50 Å, 1 Pt at 2.01 Å
O ×4; neighbours 1 S at 1.42 Å
O ×4; neighbours 1 S at 1.42 Å
F ×4; neighbours 1 S at 1.56 Å
F ×4; neighbours 1 S at 1.56 Å
Volume 222.1 Å³ per formula unit, formation energy -19.13 eV per formula unit

---

KTl
Space group P6_3/mmc (No. 194), 8 atoms in the conventional cell
Cell: a = 5.266 Å, c = 12.018 Å
K ×4; neighbours 7 Tl at 3.61–4.06 Å, 4 K at 3.70–3.90 Å
Tl ×2; neighbours 3 Tl at 3.04 Å, 6 K at 3.61 Å
Tl ×2; neighbours 3 Tl at 3.04 Å, 8 K at 3.61–4.06 Å
Volume 72.2 Å³ per formula unit, formation energy -0.24 eV per formula unit

---

Lu2Mn12P7
Space group P-6 (No. 174), 21 atoms in the conventional cell
Cell: a = 9.404 Å, c = 3.549 Å
Lu ×1; neighbours 6 P at 2.79 Å, 12 Mn at 3.05–3.24 Å, 2 Lu at 3.55 Å
Lu ×1; neighbours 6 P at 2.80 Å, 12 Mn at 3.06–3.58 Å, 2 Lu at 3.55 Å
Mn ×3; neighbours 4 P at 2.32–2.36 Å, 7 Mn at 2.60–3.55 Å, 3 Lu at 3.06–3.24 Å
Mn ×3; neighbours 4 P at 2.27–2.34 Å, 9 Mn at 2.59–3.55 Å, 1 Lu at 3.18 Å
Mn ×3; neighbours 4 P at 2.33–2.35 Å, 7 Mn at 2.59–3.55 Å, 3 Lu at 3.05–3.20 Å
Mn ×3; neighbours 5 P at 2.47–2.57 Å, 11 Mn at 2.73–3.55 Å, 1 Lu at 3.58 Å
P ×3; neighbours 7 Mn at 2.32–2.47 Å, 2 Lu at 2.79 Å
P ×3; neighbours 7 Mn at 2.32–2.53 Å, 2 Lu at 2.80 Å
P ×1; neighbours 9 Mn at 2.27–2.57 Å
Volume 271.8 Å³ per formula unit, formation energy -15.71 eV per formula unit

---

V6O7F5
Space group C2 (No. 5), 36 atoms in the conventional cell
Cell: a = 8.963 Å, b = 6.363 Å, c = 7.286 Å, β = 113.38 °
V ×4; neighbours 4 O at 1.88–1.97 Å, 2 F at 2.10–2.13 Å
V ×4; neighbours 3 O at 1.89–1.92 Å, 3 F at 2.02–2.09 Å
V ×2; neighbours 4 O at 1.93 Å, 2 F at 2.01 Å
V ×2; neighbours 3 O at 1.85–1.95 Å, 3 F at 2.00–2.05 Å
O ×4; neighbours 3 V at 1.92–1.94 Å
O ×4; neighbours 3 V at 1.88–1.95 Å
O ×2; neighbours 3 V at 1.85–1.97 Å
O ×4; neighbours 3 V at 1.89–1.95 Å
F ×4; neighbours 3 V at 2.02–2.13 Å
F ×4; neighbours 3 V at 2.00–2.02 Å
F ×2; neighbours 3 V at 2.05–2.10 Å
Volume 190.7 Å³ per formula unit, formation energy -49.58 eV per formula unit

---

Mg4Si3
Space group P1 (No. 1), 14 atoms in the conventional cell
Cell: a = 5.333 Å, b = 7.789 Å, c = 7.957 Å, α = 119.12 °, β = 106.76 °, γ = 92.09 °
Mg ×1; neighbours 4 Si at 2.77–3.04 Å, 9 Mg at 2.98–3.31 Å
Mg ×1; neighbours 2 Si at 2.73–2.86 Å, 8 Mg at 3.06–3.28 Å
Mg ×1; neighbours 5 Si at 2.65–3.12 Å, 8 Mg at 3.16–3.51 Å
Mg ×1; neighbours 4 Si at 2.67–3.09 Å, 7 Mg at 2.95–3.48 Å
Mg ×1; neighbours 5 Si at 2.68–3.07 Å, 7 Mg at 2.95–3.28 Å
Mg ×1; neighbours 3 Si at 2.74–3.05 Å, 7 Mg at 3.06–3.37 Å
Mg ×1; neighbours 5 Si at 2.72–2.89 Å, 7 Mg at 2.93–3.51 Å
Mg ×1; neighbours 3 Si at 2.80–3.07 Å, 5 Mg at 2.93–3.39 Å
Si ×1; neighbours 3 Si at 2.42–2.48 Å, 5 Mg at 2.74–3.12 Å
Si ×1; neighbours 3 Si at 2.44–2.48 Å, 5 Mg at 2.71–3.07 Å
Si ×1; neighbours 1 Si at 2.42 Å, 7 Mg at 2.68–3.09 Å
Si ×1; neighbours 1 Si at 2.47 Å, 5 Mg at 2.65–2.89 Å
Si ×1; neighbours 3 Si at 2.44–2.47 Å, 6 Mg at 2.82–3.04 Å
Si ×1; neighbours 3 Si at 2.46 Å, 3 Mg at 2.73–3.07 Å
Volume 135.1 Å³ per formula unit, formation energy 0.62 eV per formula unit

---

Mg16PdAl12
Space group Cm (No. 8), 58 atoms in the conventional cell
Cell: a = 10.421 Å, b = 14.568 Å, c = 9.014 Å, β = 124.55 °
Mg ×2; neighbours 12 Al at 3.10–3.26 Å, 4 Mg at 3.14–3.31 Å
Mg ×2; neighbours 5 Al at 2.92–3.12 Å, 7 Mg at 3.05–3.11 Å
Mg ×2; neighbours 1 Pd at 2.97 Å, 4 Al at 2.98–3.23 Å, 5 Mg at 3.08–3.31 Å
Mg ×2; neighbours 1 Pd at 2.79 Å, 4 Mg at 2.98–3.14 Å, 6 Al at 3.02–3.11 Å
Mg ×4; neighbours 5 Al at 2.83–3.12 Å, 6 Mg at 3.00–3.32 Å, 1 Pd at 3.16 Å
Mg ×4; neighbours 5 Al at 2.84–3.21 Å, 7 Mg at 3.06–3.29 Å
Mg ×4; neighbours 1 Pd at 2.76 Å, 5 Al at 2.84–3.15 Å, 7 Mg at 2.98–3.46 Å
Mg ×4; neighbours 5 Mg at 3.03–3.46 Å, 6 Al at 3.04–3.13 Å
Mg ×4; neighbours 5 Al at 2.83–3.22 Å, 7 Mg at 3.00–3.21 Å, 1 Pd at 3.16 Å
Mg ×4; neighbours 5 Al at 2.87–3.06 Å, 7 Mg at 3.03–3.32 Å
Al ×2; neighbours 1 Pd at 2.60 Å, 3 Al at 2.71–2.75 Å, 7 Mg at 2.89–3.22 Å
Al ×2; neighbours 3 Al at 2.71–2.74 Å, 8 Mg at 2.95–3.20 Å
Al ×4; neighbours 3 Al at 2.68–2.72 Å, 7 Mg at 2.83–3.12 Å
Al ×4; neighbours 1 Pd at 2.62 Å, 3 Al at 2.70–2.74 Å, 7 Mg at 2.83–3.26 Å
Al ×4; neighbours 3 Al at 2.65–2.75 Å, 7 Mg at 2.87–3.22 Å
Al ×4; neighbours 3 Al at 2.65–2.72 Å, 8 Mg at 2.84–3.23 Å
Al ×4; neighbours 3 Al at 2.70–2.72 Å, 8 Mg at 2.84–3.22 Å
Pd ×2; neighbours 3 Al at 2.60–2.62 Å, 8 Mg at 2.76–3.16 Å
Volume 563.6 Å³ per formula unit, formation energy -2.48 eV per formula unit

---

MgCo5Fe3O16
Space group P1 (No. 1), 25 atoms in the conventional cell
Cell: a = 5.525 Å, b = 5.534 Å, c = 8.730 Å, α = 88.81 °, β = 88.63 °, γ = 60.80 °
Mg ×1; neighbours 6 O at 1.94–2.06 Å
Fe ×1; neighbours 6 O at 1.82–1.89 Å
Fe ×1; neighbours 6 O at 1.81–1.92 Å
Fe ×1; neighbours 6 O at 1.82–1.94 Å
Co ×1; neighbours 6 O at 1.87–1.90 Å
Co ×1; neighbours 6 O at 1.86–1.90 Å
Co ×1; neighbours 6 O at 1.83–1.96 Å
Co ×1; neighbours 6 O at 1.85–1.91 Å
Co ×1; neighbours 6 O at 1.91–1.92 Å
O ×1; neighbours 1 Fe at 1.81 Å, 2 Co at 1.85–1.89 Å
O ×1; neighbours 3 Co at 1.83–1.87 Å
O ×1; neighbours 2 Co at 1.88 Å, 1 Fe at 1.89 Å, 1 Mg at 2.02 Å
O ×1; neighbours 1 Fe at 1.82 Å, 2 Co at 1.85–1.88 Å
O ×1; neighbours 1 Co at 1.90 Å, 2 Fe at 1.90 Å, 1 Mg at 2.06 Å
O ×1; neighbours 1 Fe at 1.84 Å, 2 Co at 1.86–1.89 Å
O ×1; neighbours 2 Co at 1.88–1.90 Å, 1 Fe at 1.89 Å
O ×1; neighbours 2 Co at 1.85–1.87 Å, 1 Fe at 1.88 Å
O ×1; neighbours 3 Co at 1.88–1.95 Å, 1 Mg at 2.06 Å
O ×1; neighbours 2 Fe at 1.82–1.86 Å, 1 Co at 1.90 Å
O ×1; neighbours 2 Co at 1.91 Å, 1 Fe at 1.91 Å, 1 Mg at 1.94 Å
O ×1; neighbours 1 Fe at 1.88 Å, 2 Co at 1.90–1.92 Å
O ×1; neighbours 2 Fe at 1.83–1.86 Å, 1 Co at 1.86 Å
O ×1; neighbours 1 Fe at 1.86 Å, 2 Co at 1.87–1.92 Å
O ×1; neighbours 1 Co at 1.91 Å, 2 Fe at 1.92–1.94 Å, 1 Mg at 1.95 Å
O ×1; neighbours 1 Fe at 1.89 Å, 2 Co at 1.92–1.96 Å, 1 Mg at 2.06 Å
Volume 232.9 Å³ per formula unit, formation energy -31.64 eV per formula unit

---

LaEu2SbO6
Space group Pn-3 (No. 201), 40 atoms in the conventional cell
Cell: a = 8.448 Å
La ×4; neighbours 6 O at 2.35 Å
Eu ×2; neighbours 12 O at 2.98 Å
Eu ×6; neighbours 8 O at 2.52–3.08 Å
Sb ×4; neighbours 6 O at 1.98 Å
O ×24; neighbours 1 Sb at 1.98 Å, 1 La at 2.35 Å, 3 Eu at 2.52–3.08 Å
Volume 150.7 Å³ per formula unit, formation energy -28.78 eV per formula unit
Same arrangement of atoms: Sr2CeSbO6, Sr2LaNbO6, Ca2LaSbO6, LaEu2NbO6